Relaxed crystal structures (computed, ±3 kJ/mol per atom)

### Li4CO4
Space group I222 (No. 23), 18 atoms in the conventional cell
Cell: a = 4.133 Å, b = 4.186 Å, c = 7.739 Å
Li ×8 at 0.8129 0.2133 0.1439; neighbours 6 O at 1.93–2.26 Å
C ×2 at 0.5000 0.5000 0.0000; neighbours 4 O at 1.40 Å
O ×8 at 0.8056 0.1915 0.3930; neighbours 1 C at 1.40 Å, 6 Li at 1.93–2.26 Å
Volume 67.0 Å³ per formula unit, formation energy -1678 kJ/mol

### Li4CO4
Space group Cm (No. 8), 18 atoms in the conventional cell
Cell: a = 7.033 Å, b = 5.879 Å, c = 5.175 Å, β = 127.94 °
Li ×2 at 0.2986 0.5000 0.0662; neighbours 4 O at 1.85–2.04 Å
Li ×4 at 0.7455 0.2483 0.4554; neighbours 4 O at 1.83–1.94 Å
Li ×2 at 0.8067 0.5000 0.9214; neighbours 3 O at 1.90–1.92 Å
C ×2 at 0.5074 0.0000 0.4889; neighbours 4 O at 1.37–1.42 Å
O ×2 at 0.4370 0.0000 0.6904; neighbours 1 C at 1.40 Å, 4 Li at 1.86–2.04 Å
O ×2 at 0.7545 0.0000 0.6754; neighbours 1 C at 1.37 Å, 3 Li at 1.83–1.85 Å
O ×4 at 0.4138 0.8042 0.2842; neighbours 1 C at 1.42 Å, 4 Li at 1.89–2.00 Å
Volume 84.4 Å³ per formula unit, formation energy -1707 kJ/mol

* * *

Relaxed crystal structure (±0.03 eV/atom)

Li4CO4
Space group Pmn2_1 (No. 31), 18 atoms in the conventional cell
Cell: a = 5.765 Å, b = 4.987 Å, c = 4.786 Å
Li ×4 at 0.7010 0.9284 0.5905
Li ×2 at 0.0000 0.5842 0.9745
Li ×2 at 0.5000 0.4080 0.9650
C ×2 at 0.0000 0.1901 0.6594
O ×4 at 0.1985 0.3198 0.7629
O ×2 at 0.0000 0.1917 0.3736
O ×2 at 0.5000 0.0783 0.2634
Volume 68.8 Å³ per formula unit, formation energy -1.961 eV/atom